Crystal structures (computed, from a machine-learned potential, ±3 kJ/mol per atom)

CsTmMo2O8
Space group Pccm (No. 49), 24 atoms in the conventional cell
Cell: a = 5.002 Å, b = 9.399 Å, c = 7.897 Å
Cs ×2; neighbours 12 O at 3.06–3.88 Å
Tm ×2; neighbours 8 O at 2.26–2.41 Å
Mo ×4; neighbours 5 O at 1.71–2.64 Å
O ×4; neighbours 2 Mo at 1.85–2.64 Å, 2 Tm at 2.41 Å
O ×8; neighbours 1 Mo at 1.78 Å, 1 Tm at 2.26 Å, 1 Cs at 3.25 Å
O ×4; neighbours 1 Mo at 1.71 Å, 4 Cs at 3.06–3.88 Å
Volume 185.6 Å³ per formula unit, formation energy -2983 kJ/mol

Na4MgCo2O6
Space group P1 (No. 1), 13 atoms in the conventional cell
Cell: a = 5.914 Å, b = 5.915 Å, c = 6.035 Å, α = 115.04 °, β = 92.11 °, γ = 116.54 °
Na ×1; neighbours 6 O at 2.30–2.58 Å
Na ×1; neighbours 6 O at 2.26–2.59 Å
Na ×1; neighbours 5 O at 2.22–2.74 Å
Na ×1; neighbours 6 O at 2.33–2.92 Å
Mg ×1; neighbours 5 O at 1.99–2.25 Å
Co ×1; neighbours 4 O at 1.78–1.99 Å
Co ×1; neighbours 4 O at 1.79–2.02 Å
O ×1; neighbours 2 Co at 1.99–2.02 Å, 1 Mg at 2.15 Å, 4 Na at 2.52–2.87 Å
O ×1; neighbours 1 Co at 1.78 Å, 1 Mg at 2.08 Å, 4 Na at 2.22–2.86 Å
O ×1; neighbours 1 Co at 1.79 Å, 1 Mg at 2.25 Å, 4 Na at 2.31–2.58 Å
O ×1; neighbours 1 Co at 1.79 Å, 1 Mg at 1.99 Å, 3 Na at 2.36–2.59 Å
O ×1; neighbours 1 Co at 1.82 Å, 1 Mg at 2.00 Å, 4 Na at 2.37–2.52 Å
O ×1; neighbours 2 Co at 1.89–1.93 Å, 4 Na at 2.26–2.92 Å
Volume 164.3 Å³ per formula unit, formation energy -2080 kJ/mol

* * *

Crystal structure (±1.2 kcal/mol per atom)

RbMg14Cd
Space group Amm2 (No. 38), 32 atoms in the conventional cell
Cell: a = 10.607 Å, b = 6.536 Å, c = 11.379 Å
Rb ×2 at 0.5000 0.5000 0.6743; neighbours 14 Mg at 3.27–4.50 Å, 2 Cd at 3.27 Å
Mg ×2 at 0.0000 0.5000 0.6654; neighbours 12 Mg at 3.15–3.29 Å
Mg ×2 at 0.0000 0.0000 0.6679; neighbours 12 Mg at 3.14–3.34 Å
Mg ×4 at 0.5000 0.7566 0.4250; neighbours 2 Cd at 3.11–3.45 Å, 8 Mg at 3.18–3.40 Å, 2 Rb at 3.27–3.30 Å
Mg ×4 at 0.0000 0.7436 0.4145; neighbours 12 Mg at 3.11–3.35 Å
Mg ×8 at 0.2365 0.7561 0.5798; neighbours 10 Mg at 3.14–3.38 Å, 1 Cd at 3.34 Å, 1 Rb at 3.43 Å
Mg ×4 at 0.2324 0.0000 0.3378; neighbours 11 Mg at 3.11–3.40 Å, 1 Rb at 3.39 Å
Mg ×4 at 0.2617 0.5000 0.3305; neighbours 1 Cd at 3.19 Å, 11 Mg at 3.22–3.34 Å, 2 Rb at 4.50 Å
Cd ×2 at 0.5000 0.0000 0.6600; neighbours 10 Mg at 3.11–3.45 Å, 2 Rb at 3.27 Å
Volume 394.4 Å³ per formula unit, formation energy 45 kcal/mol